# Na2Sr3P4 polymorphs (calculated, ±1.4 kcal/mol)

A) P2_1/c, 218.9 Å³ per formula unit, energy above the lowest 0.0 kcal/mol; a = 7.946 Å, b = 7.281 Å, c = 17.092 Å, β = 117.7 °
   Na: 5 to 6 P at 2.89–3.27 Å, 6 to 8 Sr at 3.36–4.25 Å, 2 Na at 3.40–3.52 Å
   Sr: 6 P at 2.97–3.16 Å, 4 to 5 Na at 3.36–4.25 Å, 5 to 7 Sr at 3.76–4.50 Å
   P: 1 P at 2.28–2.32 Å, 2 to 3 Na at 2.89–3.27 Å, 4 to 5 Sr at 2.97–3.16 Å
B) P2_1/c, 229.2 Å³ per formula unit, energy above the lowest 28.2 kcal/mol; a = 9.288 Å, b = 8.956 Å, c = 13.212 Å, β = 123.5 °
   Na: 4 to 5 P at 2.78–3.20 Å, 2 Na at 3.46–3.48 Å, 6 to 7 Sr at 3.14–4.49 Å
   Sr: 6 to 7 P at 2.91–3.67 Å, 3 to 6 Na at 3.14–4.49 Å, 5 Sr at 3.36–4.49 Å
   P: 1 to 3 Na at 2.78–3.20 Å, 4 to 5 Sr at 2.91–3.67 Å, 0 to 2 P at 2.25–2.31 Å

---

# Relaxed crystal structures (±0.03 eV/atom)

### SrCaNiTbO6
Space group F-43m (No. 216), 40 atoms in the conventional cell
Cell: a = 7.863 Å
Sr ×4; neighbours 12 O at 2.78 Å
Ca ×4; neighbours 12 O at 2.78 Å
Tb ×4; neighbours 6 O at 2.08 Å
Ni ×4; neighbours 6 O at 1.85 Å
O ×24; neighbours 1 Ni at 1.85 Å, 1 Tb at 2.08 Å, 2 Ca at 2.78 Å, 2 Sr at 2.78 Å
Volume 121.5 Å³ per formula unit, formation energy -2.526 eV/atom

### SrCaNiWO6
Space group Pc (No. 7), 20 atoms in the conventional cell
Cell: a = 5.478 Å, b = 5.534 Å, c = 9.489 Å, β = 125.20 °
Sr ×2; neighbours 12 O at 2.46–3.17 Å
Ca ×2; neighbours 10 O at 2.37–3.15 Å
Ni ×2; neighbours 6 O at 2.04–2.07 Å
W ×2; neighbours 6 O at 1.90 Å
O ×2; neighbours 1 W at 1.92 Å, 1 Ni at 2.05 Å, 2 Sr at 2.47–3.17 Å, 2 Ca at 2.58–2.73 Å
O ×2; neighbours 1 W at 1.92 Å, 1 Ni at 2.07 Å, 1 Ca at 2.41 Å, 2 Sr at 2.71–2.73 Å
O ×2; neighbours 1 W at 1.92 Å, 1 Ni at 2.06 Å, 1 Ca at 2.39 Å, 2 Sr at 2.70–2.73 Å
O ×2; neighbours 1 W at 1.91 Å, 1 Ni at 2.05 Å, 2 Sr at 2.48–3.16 Å, 2 Ca at 2.62–2.68 Å
O ×2; neighbours 1 W at 1.90 Å, 1 Ni at 2.04 Å, 2 Ca at 2.45–3.14 Å, 2 Sr at 2.46–3.04 Å
O ×2; neighbours 1 W at 1.92 Å, 1 Ni at 2.05 Å, 2 Ca at 2.37–3.15 Å, 2 Sr at 2.59–3.02 Å
Volume 117.5 Å³ per formula unit, formation energy -2.638 eV/atom

---

# Sr3Ni2N4 polymorphs (±6 kJ/mol)

a) Pnna, 135.4 Å³ per formula unit, energy above the lowest 0.0 kJ/mol; a = 5.850 Å, b = 9.964 Å, c = 9.290 Å
   Sr (0.605, 0.156, 0.414): 6 N at 2.45–3.19 Å
   Sr (0.750, 0.500, 0.402): 6 N at 2.64–2.74 Å
   Ni (0.750, 0.500, 0.733): 4 N at 1.88–1.93 Å
   Ni (0.649, 0.250, 0.750): 4 N at 1.93–1.99 Å
   N (0.866, 0.354, 0.628): 2 Ni at 1.88–1.99 Å, 5 Sr at 2.45–3.19 Å
   N (0.501, 0.408, 0.827): 2 Ni at 1.93 Å, 4 Sr at 2.53–2.74 Å
b) C2/c, 132.9 Å³ per formula unit, energy above the lowest 18.4 kJ/mol; a = 10.969 Å, b = 8.658 Å, c = 5.612 Å, β = 94.4 °
   Sr (0.626, 0.367, 0.560): 7 N at 2.54–3.30 Å
   Sr (0.500, 0.097, 0.250): 6 N at 2.53–2.69 Å
   Ni (0.292, 0.872, 0.075): 4 N at 1.93–1.99 Å
   N (0.622, 0.317, 0.027): 2 Ni at 1.93–1.99 Å, 5 Sr at 2.66–3.02 Å
   N (0.329, 0.936, 0.401): 2 Ni at 1.93–1.99 Å, 5 Sr at 2.53–3.30 Å

---

# SrMgNi4O8 polymorphs (±2 kcal/mol)

A) Cm, 158.7 Å³ per formula unit, relative energy 1.9 kcal/mol; a = 10.565 Å, b = 5.564 Å, c = 6.390 Å, β = 122.4 °
   Sr: 6 O at 2.38–2.41 Å
   Mg: 4 O at 1.98–2.08 Å
   Ni: 6 O at 1.85–2.28 Å
   O: 3 Ni at 1.85–2.28 Å, 0 to 1 Mg at 1.98–2.08 Å, 0 to 1 Sr at 2.38–2.41 Å

B) C2/m, 157.6 Å³ per formula unit, relative energy 0.0 kcal/mol; a = 10.032 Å, b = 5.954 Å, c = 6.209 Å, β = 121.8 °
   Sr: 6 O at 2.33–2.36 Å
   Mg: 6 O at 2.20–2.27 Å
   Ni: 6 O at 1.89–2.14 Å
   O: 3 Ni at 1.89–2.14 Å, 0 to 1 Sr at 2.33–2.36 Å, 0 to 1 Mg at 2.20–2.27 Å

---

# SrMg6Ni polymorphs (±1.2 kcal/mol)

a) Amm2, 195.5 Å³ per formula unit, energy above the lowest 0.0 kcal/mol
   Sr: 12 Mg at 3.24–4.05 Å, 2 Ni at 3.35 Å, 2 Sr at 4.59 Å
   Mg: 1 Ni at 2.68 Å, 6 Mg at 2.89–3.12 Å, 2 Sr at 3.57 Å
   Mg: 6 Mg at 3.22–3.32 Å, 2 Ni at 3.30 Å, 4 Sr at 4.05 Å
   Mg: 2 Ni at 2.78 Å, 7 Mg at 2.89–3.26 Å, 1 Sr at 3.24 Å
   Mg: 8 Mg at 3.00–3.32 Å, 2 Sr at 3.29 Å
   Ni: 8 Mg at 2.68–3.30 Å, 2 Sr at 3.35 Å
b) Amm2, 196.9 Å³ per formula unit, energy above the lowest 0.7 kcal/mol
   Sr: 2 Ni at 3.31 Å, 14 Mg at 3.35–4.03 Å, 2 Sr at 4.86 Å
   Mg: 1 Ni at 2.58 Å, 8 Mg at 2.93–3.51 Å, 2 Sr at 3.61–3.81 Å
   Mg: 2 Ni at 2.82 Å, 6 Mg at 2.83–3.22 Å, 2 Sr at 3.35 Å
   Mg: 8 Mg at 3.19–3.51 Å, 4 Sr at 4.03 Å
   Mg: 8 Mg at 3.03–3.19 Å, 2 Sr at 3.35 Å
   Ni: 6 Mg at 2.58–2.82 Å, 2 Sr at 3.31 Å

---

# Isostructural SrNiXO4, X = La, Nd, Sm, Eu and Gd, I4mm (No. 107) (±0.03 eV/atom)

compound  a (Å)  c (Å)   volume per formula unit (Å³)  energy of formation (eV/atom)
SrNiLaO4  3.821  12.244  89.4                          -2.681
SrNiNdO4  3.779  12.139  86.7                          -2.679
SrNiSmO4  3.764  12.085  85.6                          -2.669
SrNiEuO4  3.764  12.031  85.2                          -2.529
SrNiGdO4  3.753  12.046  84.8                          -2.672